Crystal structures (calculated, ±3 kJ/mol per atom)

### Rb4N2O7
Space group Cm (No. 8), 26 atoms in the conventional cell
Cell: a = 7.207 Å, b = 5.038 Å, c = 14.541 Å, β = 95.56 °
Rb ×2 at 0.8399 0.5000 0.1003; neighbours 7 O at 2.85–3.76 Å
Rb ×2 at 0.5655 0.5000 0.3898; neighbours 7 O at 2.82–3.17 Å
Rb ×2 at 0.2860 0.5000 0.5876; neighbours 7 O at 2.84–3.07 Å
Rb ×2 at 0.1155 0.5000 0.9034; neighbours 8 O at 2.83–3.16 Å
N ×2 at 0.2331 0.5000 0.2155; neighbours 2 O at 1.25 Å
N ×2 at 0.6408 0.5000 0.7571; neighbours 3 O at 1.25 Å
O ×2 at 0.9740 0.0000 0.0070; neighbours 6 Rb at 2.85–3.16 Å
O ×4 at 0.2532 0.7112 0.2609; neighbours 1 N at 1.25 Å, 4 Rb at 2.82–3.76 Å
O ×4 at 0.0927 0.2172 0.7193; neighbours 1 N at 1.26 Å, 3 Rb at 2.86–3.02 Å
O ×2 at 0.9211 0.5000 0.4941; neighbours 6 Rb at 2.84–3.17 Å
O ×2 at 0.7349 0.5000 0.8343; neighbours 1 N at 1.25 Å, 3 Rb at 2.83–2.87 Å
Volume 262.8 Å³ per formula unit, formation energy -1165 kJ/mol

### RbNO3
Space group P3_2 (No. 145), 45 atoms in the conventional cell
Cell: a = 10.297 Å, c = 7.296 Å
Rb ×3 at 0.1156 0.5415 0.8689; neighbours 12 O at 2.89–3.48 Å
Rb ×3 at 0.7790 0.5539 0.1815; neighbours 12 O at 2.88–3.51 Å
Rb ×3 at 0.1173 0.2192 0.1540; neighbours 12 O at 2.90–3.53 Å
N ×3 at 0.7389 0.2028 0.0425; neighbours 3 O at 1.24–1.26 Å
N ×3 at 0.4288 0.5579 0.0620; neighbours 3 O at 1.24–1.26 Å
N ×3 at 0.0932 0.2057 0.6283; neighbours 3 O at 1.24–1.26 Å
O ×3 at 0.9987 0.1082 0.5214; neighbours 1 N at 1.26 Å, 4 Rb at 2.93–3.10 Å
O ×3 at 0.1957 0.9526 0.0987; neighbours 1 N at 1.25 Å, 4 Rb at 2.89–3.26 Å
O ×3 at 0.8740 0.2786 0.0812; neighbours 1 N at 1.24 Å, 4 Rb at 2.91–3.51 Å
O ×3 at 0.3290 0.5554 0.1643; neighbours 1 N at 1.26 Å, 4 Rb at 2.98–3.03 Å
O ×3 at 0.5662 0.3565 0.4775; neighbours 1 N at 1.26 Å, 4 Rb at 2.99–3.10 Å
O ×3 at 0.7380 0.9675 0.2620; neighbours 1 N at 1.24 Å, 4 Rb at 2.92–3.53 Å
O ×3 at 0.5631 0.6456 0.0970; neighbours 1 N at 1.24 Å, 4 Rb at 2.88–3.48 Å
O ×3 at 0.6943 0.1195 0.9050; neighbours 1 N at 1.25 Å, 4 Rb at 2.90–3.39 Å
O ×3 at 0.3898 0.4721 0.9271; neighbours 1 N at 1.25 Å, 4 Rb at 2.93–3.27 Å
Volume 74.4 Å³ per formula unit, formation energy -509 kJ/mol

### Rb4N2O7
Space group P1 (No. 1), 13 atoms in the conventional cell
Cell: a = 4.383 Å, b = 4.386 Å, c = 16.046 Å, α = 90.58 °, β = 96.12 °, γ = 117.01 °
Rb ×1 at 0.3267 0.5704 0.1030; neighbours 5 O at 2.87–2.95 Å
Rb ×1 at 0.0549 0.7898 0.3889; neighbours 7 O at 2.80–3.07 Å
Rb ×1 at 0.8217 0.1728 0.5715; neighbours 7 O at 2.85–3.19 Å
Rb ×1 at 0.5614 0.1864 0.9177; neighbours 8 O at 2.79–3.54 Å
N ×1 at 0.6103 0.1607 0.2384; neighbours 2 O at 1.25 Å
N ×1 at 0.2949 0.8369 0.7340; neighbours 2 O at 1.23–1.32 Å
O ×1 at 0.9450 0.8881 0.0195; neighbours 6 Rb at 2.87–3.09 Å
O ×1 at 0.8263 0.4438 0.2168; neighbours 1 N at 1.25 Å, 3 Rb at 2.87–2.98 Å
O ×1 at 0.6684 0.0977 0.3132; neighbours 1 N at 1.26 Å, 3 Rb at 2.80–2.89 Å
O ×1 at 0.2114 0.8671 0.6601; neighbours 1 N at 1.23 Å, 3 Rb at 2.89–2.98 Å
O ×1 at 0.4408 0.4878 0.4888; neighbours 6 Rb at 2.85–3.07 Å
O ×1 at 0.1774 0.4908 0.8411; neighbours 1 O at 1.40 Å, 3 Rb at 2.79–2.91 Å
O ×1 at 0.0846 0.5316 0.7571; neighbours 1 N at 1.32 Å, 1 O at 1.40 Å, 3 Rb at 3.19–3.54 Å
Volume 272.7 Å³ per formula unit, formation energy -934 kJ/mol

### Rb2NO4
Space group Cc (No. 9), 28 atoms in the conventional cell
Cell: a = 4.516 Å, b = 16.769 Å, c = 7.287 Å, β = 95.13 °
Rb ×4 at 0.6630 0.2908 0.0921; neighbours 9 O at 2.80–3.16 Å
Rb ×4 at 0.5140 0.4359 0.5592; neighbours 8 O at 2.80–3.69 Å
N ×4 at 0.1202 0.5804 0.3883; neighbours 2 O at 1.25 Å
O ×4 at 0.9877 0.6334 0.8933; neighbours 1 O at 1.34 Å, 4 Rb at 2.80–3.08 Å
O ×4 at 0.1999 0.6697 0.8072; neighbours 1 O at 1.34 Å, 4 Rb at 2.80–2.92 Å
O ×4 at 0.8617 0.5619 0.4220; neighbours 1 N at 1.25 Å, 4 Rb at 2.87–3.69 Å
O ×4 at 0.1531 0.3485 0.8385; neighbours 1 N at 1.26 Å, 5 Rb at 2.95–3.68 Å
Volume 137.4 Å³ per formula unit, formation energy -650 kJ/mol

### Rb8NO3
Space group R-3m (No. 166), 36 atoms in the conventional cell
Cell: a = 9.736 Å, c = 11.389 Å
Rb ×18 at 0.8407 0.1593 0.4130; neighbours 3 O at 2.89 Å, 1 N at 3.07 Å
Rb ×6 at 0.0000 0.0000 0.7631; neighbours 1 N at 2.70 Å, 3 O at 3.02 Å
N ×3 at 0.0000 0.0000 0.0000; neighbours 8 Rb at 2.70–3.07 Å
O ×9 at 0.8333 0.1667 0.6667; neighbours 8 Rb at 2.89–3.02 Å
Volume 311.7 Å³ per formula unit, formation energy -764 kJ/mol
Same arrangement of atoms: K8NO3

### RbNO2
Space group P3_121 (No. 152), 12 atoms in the conventional cell
Cell: a = 5.572 Å, c = 7.482 Å
Rb ×3 at 0.0000 0.6971 0.6667; neighbours 8 O at 2.89–3.35 Å
N ×3 at 0.0000 0.6981 0.1667; neighbours 2 O at 1.26 Å
O ×6 at 0.1082 0.6310 0.2897; neighbours 1 N at 1.26 Å, 4 Rb at 2.89–3.35 Å
Volume 67.1 Å³ per formula unit, formation energy -384 kJ/mol

### RbNSO4
Space group Pnma (No. 62), 28 atoms in the conventional cell
Cell: a = 7.423 Å, b = 5.679 Å, c = 12.437 Å
Rb ×4 at 0.7378 0.2500 0.6005; neighbours 9 O at 2.88–3.25 Å, 2 N at 3.34 Å
S ×4 at 0.7107 0.2500 0.9128; neighbours 4 O at 1.44–1.50 Å
N ×4 at 0.8708 0.2500 0.2267; neighbours 2 Rb at 3.34 Å
O ×8 at 0.8497 0.4426 0.9106; neighbours 1 S at 1.50 Å, 2 Rb at 3.01–3.08 Å
O ×4 at 0.6004 0.2500 0.8173; neighbours 1 S at 1.44 Å, 2 Rb at 2.88 Å
O ×4 at 0.1083 0.2500 0.4885; neighbours 1 S at 1.44 Å, 3 Rb at 3.08–3.25 Å
Volume 131.1 Å³ per formula unit, formation energy -411 kJ/mol

### Rb2ScN5O15
Space group P3_1 (No. 144), 69 atoms in the conventional cell
Cell: a = 10.932 Å, c = 9.142 Å
Rb ×3 at 0.4728 0.0047 0.3310; neighbours 10 O at 2.88–3.20 Å
Rb ×3 at 0.7265 0.7007 0.5113; neighbours 12 O at 2.86–3.66 Å
Sc ×3 at 0.0214 0.6921 0.1647; neighbours 9 O at 2.14–2.35 Å
N ×3 at 0.2574 0.6823 0.1020; neighbours 3 O at 1.21–1.27 Å
N ×3 at 0.6726 0.2611 0.8802; neighbours 3 O at 1.23–1.29 Å
N ×3 at 0.7438 0.0935 0.5578; neighbours 3 O at 1.22–1.28 Å
N ×3 at 0.9293 0.0236 0.8434; neighbours 3 O at 1.20–1.28 Å
N ×3 at 0.2446 0.3546 0.7816; neighbours 3 O at 1.21–1.27 Å
O ×3 at 0.6349 0.9742 0.5852; neighbours 1 N at 1.28 Å, 1 Sc at 2.28 Å, 2 Rb at 3.04–3.66 Å
O ×3 at 0.3402 0.1826 0.3345; neighbours 1 N at 1.26 Å, 1 Sc at 2.35 Å, 1 Rb at 2.95 Å
O ×3 at 0.5286 0.4004 0.5188; neighbours 1 N at 1.29 Å, 1 Sc at 2.14 Å, 1 Rb at 2.89 Å
O ×3 at 0.9039 0.7930 0.2520; neighbours 1 N at 1.28 Å, 1 Sc at 2.22 Å, 1 Rb at 2.91 Å
O ×3 at 0.6834 0.4832 0.2365; neighbours 1 N at 1.23 Å, 2 Rb at 2.92–3.33 Å
O ×3 at 0.3693 0.2270 0.1013; neighbours 1 N at 1.22 Å, 2 Rb at 3.00–3.04 Å
O ×3 at 0.9523 0.0018 0.1798; neighbours 1 N at 1.20 Å, 1 Rb at 2.86 Å
O ×3 at 0.0718 0.9056 0.0987; neighbours 1 N at 1.26 Å, 1 Sc at 2.20 Å, 1 Rb at 3.17 Å
O ×3 at 0.1688 0.8413 0.3444; neighbours 1 N at 1.26 Å, 1 Sc at 2.31 Å, 1 Rb at 2.88 Å
O ×3 at 0.6352 0.9965 0.0771; neighbours 1 N at 1.27 Å, 1 Sc at 2.31 Å, 2 Rb at 2.95–3.54 Å
O ×3 at 0.3112 0.6396 0.7421; neighbours 1 N at 1.21 Å, 1 Rb at 3.08 Å
O ×3 at 0.4366 0.8579 0.8137; neighbours 1 N at 1.27 Å, 1 Sc at 2.22 Å, 1 Rb at 2.91 Å
O ×3 at 0.1525 0.7801 0.5734; neighbours 1 N at 1.21 Å, 2 Rb at 3.07–3.41 Å
O ×3 at 0.6730 0.2808 0.2157; neighbours 1 N at 1.24 Å, 2 Rb at 2.90–3.35 Å
O ×3 at 0.5406 0.7432 0.7567; neighbours 1 N at 1.27 Å, 1 Sc at 2.33 Å, 2 Rb at 3.20–3.21 Å
Volume 315.5 Å³ per formula unit, formation energy -2264 kJ/mol